Crystal structures (computed, machine-learned potential, ±3 kJ/mol per atom)

RhIrN5Cl7
Space group P1 (No. 1), 56 atoms in the conventional cell
Cell: a = 6.386 Å, b = 10.261 Å, c = 19.364 Å, α = 78.54 °, β = 89.52 °, γ = 80.55 °
Ir ×1 at 0.2271 0.3037 0.6951; neighbours 6 Cl at 2.28–2.40 Å
Ir ×1 at 0.8159 0.6849 0.3951; neighbours 6 Cl at 2.28–2.40 Å
Ir ×1 at 0.1522 0.3597 0.1614; neighbours 1 N at 2.05 Å, 6 Cl at 2.28–3.03 Å
Ir ×1 at 0.7466 0.7164 0.8138; neighbours 5 Cl at 2.20–2.37 Å
Rh ×1 at 0.9894 0.9020 0.0604; neighbours 2 N at 1.58–2.07 Å, 2 Cl at 2.30–2.43 Å
Rh ×1 at 0.8423 0.1586 0.8710; neighbours 4 N at 1.93–2.22 Å, 3 Cl at 2.36–3.01 Å
Rh ×1 at 0.3680 0.7119 0.5499; neighbours 3 N at 1.77–1.99 Å, 3 Cl at 2.24–3.04 Å
Rh ×1 at 0.8018 0.2356 0.4110; neighbours 3 N at 1.61–2.03 Å, 1 Cl at 2.27 Å
N ×1 at 0.0993 0.5607 0.1150; neighbours 1 Cl at 1.53 Å, 1 Ir at 2.05 Å
N ×1 at 0.7694 0.3457 0.8908; neighbours 1 Cl at 1.59 Å, 1 Rh at 2.01 Å
N ×1 at 0.2726 0.1856 0.9542; neighbours 1 N at 1.10 Å
N ×1 at 0.8094 0.7586 0.0466; neighbours 1 Cl at 1.52 Å, 1 Rh at 2.07 Å
N ×1 at 0.9728 0.0256 0.5789; neighbours 1 N at 1.14 Å
N ×1 at 0.6570 0.1549 0.3457; neighbours 1 N at 1.22 Å, 1 Rh at 1.96 Å
N ×1 at 0.7348 0.0906 0.2369; neighbours 1 N at 1.14 Å
N ×1 at 0.1180 0.7943 0.5975; neighbours 1 N at 1.23 Å, 1 Rh at 1.99 Å
N ×1 at 0.3647 0.5637 0.6289; neighbours 2 Cl at 1.76 Å, 1 Rh at 1.93 Å
N ×1 at 0.8933 0.4090 0.3594; neighbours 2 Cl at 1.79 Å, 1 Rh at 2.03 Å
N ×1 at 0.4980 0.7763 0.2041; neighbours 1 N at 1.10 Å
N ×1 at 0.1532 0.1608 0.9208; neighbours 1 N at 1.10 Å, 1 Rh at 2.22 Å
N ×1 at 0.5385 0.8614 0.1652; neighbours 1 N at 1.10 Å
N ×1 at 0.5606 0.1530 0.8353; neighbours 1 Cl at 1.71 Å, 1 Rh at 1.95 Å
N ×1 at 0.9185 0.9771 0.8560; neighbours 1 Cl at 1.69 Å, 1 Rh at 1.93 Å
N ×1 at 0.0503 0.9328 0.1336; neighbours 1 Rh at 1.58 Å
N ×1 at 0.2323 0.7160 0.4699; neighbours 1 Rh at 1.77 Å, 1 Cl at 1.77 Å
N ×1 at 0.6739 0.2403 0.4826; neighbours 1 Rh at 1.61 Å
N ×1 at 0.0553 0.9164 0.5853; neighbours 2 N at 1.14–1.23 Å
N ×1 at 0.7056 0.1245 0.2891; neighbours 2 N at 1.14–1.22 Å
Cl ×1 at 0.2461 0.8421 0.9837; neighbours 1 Rh at 2.30 Å
Cl ×1 at 0.7397 0.0783 0.9869; neighbours 2 Rh at 2.36–2.43 Å
Cl ×1 at 0.8878 0.6096 0.0739; neighbours 2 N at 1.52–1.53 Å, 1 Ir at 3.03 Å
Cl ×1 at 0.5952 0.4242 0.9337; neighbours 1 N at 1.59 Å
Cl ×1 at 0.5282 0.8919 0.5466; neighbours 1 Rh at 2.24 Å
Cl ×1 at 0.1493 0.1377 0.4206; neighbours 1 Rh at 2.27 Å
Cl ×1 at 0.4229 0.3090 0.7986; neighbours 1 N at 1.71 Å, 1 Ir at 2.38 Å
Cl ×1 at 0.9821 0.7644 0.2935; neighbours 1 Ir at 2.30 Å
Cl ×1 at 0.9880 0.3034 0.0676; neighbours 1 Ir at 2.32 Å
Cl ×1 at 0.0298 0.5907 0.8779; neighbours 1 Ir at 2.26 Å
Cl ×1 at 0.3933 0.7725 0.8023; neighbours 1 Ir at 2.24 Å
Cl ×1 at 0.3085 0.4229 0.2523; neighbours 1 Ir at 2.28 Å
Cl ×1 at 0.0484 0.3245 0.5909; neighbours 1 Ir at 2.28 Å
Cl ×1 at 0.6735 0.5855 0.5038; neighbours 1 Ir at 2.39 Å, 1 Rh at 2.43 Å
Cl ×1 at 0.2167 0.1395 0.2197; neighbours 1 Ir at 2.29 Å
Cl ×1 at 0.8428 0.8631 0.7257; neighbours 1 Ir at 2.20 Å
Cl ×1 at 0.4623 0.3352 0.1029; neighbours 1 Ir at 2.28 Å
Cl ×1 at 0.7316 0.8807 0.8847; neighbours 1 N at 1.69 Å, 1 Ir at 2.37 Å, 1 Rh at 3.01 Å
Cl ×1 at 0.9775 0.8164 0.4536; neighbours 1 N at 1.77 Å, 1 Ir at 2.29 Å, 1 Rh at 3.04 Å
Cl ×1 at 0.9257 0.2302 0.7487; neighbours 1 Ir at 2.34 Å, 1 Rh at 2.42 Å
Cl ×1 at 0.3694 0.0854 0.6945; neighbours 1 Ir at 2.28 Å
Cl ×1 at 0.5375 0.8585 0.3682; neighbours 1 Ir at 2.28 Å
Cl ×1 at 0.0640 0.4787 0.4097; neighbours 1 N at 1.79 Å, 1 Ir at 2.40 Å
Cl ×1 at 0.1363 0.5446 0.6804; neighbours 1 N at 1.77 Å, 1 Ir at 2.40 Å
Cl ×1 at 0.4903 0.3971 0.6295; neighbours 1 N at 1.76 Å, 1 Ir at 2.32 Å
Cl ×1 at 0.6704 0.5415 0.3386; neighbours 1 N at 1.79 Å, 1 Ir at 2.31 Å
Cl ×1 at 0.8237 0.3961 0.2092; neighbours 1 Ir at 2.29 Å
Cl ×1 at 0.7380 0.5560 0.7487; neighbours 1 Ir at 2.27 Å
Volume 306.6 Å³ per formula unit, formation energy 635 kJ/mol

Ru2IrN10Cl10
Space group P1 (No. 1), 23 atoms in the conventional cell
Cell: a = 7.101 Å, b = 7.334 Å, c = 10.872 Å, α = 71.75 °, β = 89.68 °, γ = 63.83 °
Ir ×1 at 0.9101 0.0137 0.0026; neighbours 6 Cl at 2.28–2.36 Å
Ru ×1 at 0.8147 0.7512 0.3709; neighbours 3 N at 1.81–2.05 Å, 4 Cl at 2.35–3.01 Å
Ru ×1 at 0.5505 0.2432 0.6352; neighbours 3 N at 1.80–2.07 Å, 4 Cl at 2.35–3.02 Å
N ×1 at 0.7474 0.9475 0.4729; neighbours 1 N at 1.11 Å, 1 Ru at 1.98 Å
N ×1 at 0.2821 0.9884 0.4908; neighbours 1 N at 1.10 Å
N ×1 at 0.6917 0.0529 0.5332; neighbours 1 N at 1.11 Å, 1 Ru at 1.98 Å
N ×1 at 0.1229 0.0025 0.5009; neighbours 1 N at 1.10 Å
N ×1 at 0.8793 0.5317 0.2771; neighbours 1 N at 1.10 Å, 1 Ru at 2.05 Å
N ×1 at 0.2266 0.5737 0.7546; neighbours 1 N at 1.10 Å
N ×1 at 0.3596 0.4571 0.7234; neighbours 1 N at 1.10 Å, 1 Ru at 2.07 Å
N ×1 at 0.9112 0.4091 0.2315; neighbours 1 N at 1.10 Å
N ×1 at 0.5569 0.9045 0.2693; neighbours 1 Cl at 1.67 Å, 1 Ru at 1.81 Å
N ×1 at 0.4450 0.0725 0.7330; neighbours 1 Cl at 1.67 Å, 1 Ru at 1.80 Å
Cl ×1 at 0.6577 0.8979 0.0182; neighbours 1 Ir at 2.28 Å
Cl ×1 at 0.1479 0.1494 0.9788; neighbours 1 Ir at 2.29 Å
Cl ×1 at 0.2819 0.4705 0.4530; neighbours 2 Ru at 2.35–2.98 Å
Cl ×1 at 0.7562 0.5114 0.5487; neighbours 2 Ru at 2.35–2.87 Å
Cl ×1 at 0.4261 0.1723 0.2328; neighbours 1 N at 1.67 Å, 1 Ru at 3.01 Å
Cl ×1 at 0.5578 0.8081 0.7570; neighbours 1 N at 1.67 Å, 1 Ru at 3.02 Å
Cl ×1 at 0.9699 0.9457 0.2291; neighbours 1 Ir at 2.36 Å, 1 Ru at 2.37 Å
Cl ×1 at 0.8812 0.0694 0.7768; neighbours 1 Ir at 2.35 Å, 1 Ru at 2.38 Å
Cl ×1 at 0.1761 0.6690 0.0366; neighbours 1 Ir at 2.30 Å
Cl ×1 at 0.6471 0.3582 0.9736; neighbours 1 Ir at 2.31 Å
Volume 476.7 Å³ per formula unit, formation energy -40 kJ/mol